Relaxed crystal structure (computed, ±0.03 eV/atom)

### LiCoLa4O8
Space group I4_1/amd (No. 141), 56 atoms in the conventional cell, origin choice 2
Cell: a = 5.275 Å, c = 25.826 Å
Li ×4 at 0.0000 0.7500 0.1250; neighbours 6 O at 1.90–2.32 Å
La ×8 at 0.0000 0.7500 0.4431; neighbours 9 O at 2.41–2.70 Å
La ×8 at 0.0000 0.7500 0.3062; neighbours 9 O at 2.36–2.69 Å
Co ×4 at 0.5000 0.2500 0.1250; neighbours 6 O at 1.83–2.29 Å
O ×8 at 0.0000 0.7500 0.2148; neighbours 1 Li at 2.32 Å, 5 La at 2.36–2.70 Å
O ×8 at 0.0000 0.7500 0.5364; neighbours 1 Co at 2.29 Å, 5 La at 2.41–2.69 Å
O ×16 at 0.7544 0.4956 0.3750; neighbours 1 Co at 1.83 Å, 1 Li at 1.90 Å, 4 La at 2.56 Å
Volume 179.7 Å³ per formula unit, formation energy -3.161 eV/atom